## Crystal structures (calculated, ±0.05 eV per atom)

### Gd2Mn17C3
Space group R-3m (No. 166), 66 atoms in the conventional cell
Cell: a = 8.718 Å, c = 12.673 Å
Gd ×6 at 0.3333 0.6667 0.3203; neighbours 3 C at 2.52 Å, 19 Mn at 3.15–3.39 Å, 1 Gd at 3.90 Å
Mn ×9 at 0.1667 0.8333 0.8333; neighbours 10 Mn at 2.47–2.68 Å, 2 Gd at 3.39 Å
Mn ×18 at 0.9487 0.6154 0.3333; neighbours 1 C at 1.90 Å, 10 Mn at 2.46–2.73 Å, 2 Gd at 3.16 Å
Mn ×18 at 0.1607 0.8393 0.1809; neighbours 1 C at 1.93 Å, 9 Mn at 2.48–2.71 Å, 3 Gd at 3.15–3.36 Å
Mn ×6 at 0.3333 0.6667 0.5727; neighbours 13 Mn at 2.38–2.73 Å, 1 Gd at 3.20 Å
C ×9 at 0.1667 0.8333 0.3333; neighbours 4 Mn at 1.90–1.93 Å, 2 Gd at 2.52 Å
Volume 278.0 Å³ per formula unit, formation energy -2.52 eV per formula unit

---

### GdMoC2
Space group Pnma (No. 62), 16 atoms in the conventional cell
Cell: a = 5.706 Å, b = 3.397 Å, c = 10.811 Å
Gd ×4 at 0.0875 0.2500 0.3624; neighbours 7 C at 2.47–2.62 Å, 7 Mo at 3.22–3.38 Å, 6 Gd at 3.40–3.75 Å
Mo ×4 at 0.4039 0.2500 0.6097; neighbours 5 C at 2.03–2.26 Å, 4 Mo at 3.12–3.40 Å, 7 Gd at 3.22–3.38 Å
C ×4 at 0.1603 0.2500 0.7469; neighbours 2 Mo at 2.03–2.13 Å, 4 Gd at 2.51–2.55 Å
C ×4 at 0.7207 0.2500 0.4838; neighbours 3 Mo at 2.10–2.26 Å, 3 Gd at 2.47–2.62 Å
Volume 52.4 Å³ per formula unit, formation energy -1.21 eV per formula unit